# Relaxed crystal structures (calculated, from a machine-learned potential, ±0.03 eV/atom)

CeVO3
Space group Pnma (No. 62), 20 atoms in the conventional cell
Cell: a = 5.593 Å, b = 7.727 Å, c = 5.461 Å
Ce ×4 at 0.5480 0.7500 0.5097; neighbours 10 O at 2.37–3.22 Å
V ×4 at 0.5000 0.0000 0.0000; neighbours 6 O at 1.99–2.03 Å
O ×8 at 0.2046 0.0427 0.2068; neighbours 2 V at 2.00–2.03 Å, 3 Ce at 2.39–2.70 Å
O ×4 at 0.4790 0.7500 0.0810; neighbours 2 V at 1.99 Å, 4 Ce at 2.37–3.22 Å
Volume 59.0 Å³ per formula unit, formation energy -3.278 eV/atom

CeVO4
Space group I4_1/a (No. 88), 24 atoms in the conventional cell, origin choice 2
Cell: a = 5.144 Å, c = 11.743 Å
Ce ×4 at 0.5000 0.7500 0.1250; neighbours 8 O at 2.47 Å
V ×4 at 0.0000 0.2500 0.1250; neighbours 4 O at 1.72 Å
O ×16 at 0.2500 0.3810 0.0464; neighbours 1 V at 1.72 Å, 2 Ce at 2.47 Å
Volume 77.7 Å³ per formula unit, formation energy -3.187 eV/atom
Same arrangement of atoms: BiWO4, EuVO4, ErCrO4, PrAsO4

CeW2O8
Space group C2/c (No. 15), 44 atoms in the conventional cell
Cell: a = 11.875 Å, b = 8.106 Å, c = 7.742 Å, β = 122.37 °
Ce ×4 at 0.5000 0.4695 0.2500; neighbours 8 O at 2.25–2.44 Å
W ×8 at 0.2835 0.7763 0.2334; neighbours 5 O at 1.70–2.04 Å
O ×8 at 0.3673 0.9573 0.3266; neighbours 1 W at 1.70 Å
O ×8 at 0.4016 0.6172 0.4130; neighbours 1 W at 1.86 Å, 2 Ce at 2.32–2.44 Å
O ×8 at 0.3456 0.2882 0.2137; neighbours 1 W at 1.79 Å, 1 Ce at 2.25 Å
O ×8 at 0.3445 0.6682 0.0586; neighbours 2 W at 1.99–2.04 Å, 1 Ce at 2.30 Å
Volume 157.4 Å³ per formula unit, formation energy -2.602 eV/atom

CeW2O8
Space group P2_13 (No. 198), 44 atoms in the conventional cell
Cell: a = 9.492 Å
Ce ×4 at 0.7474 0.7526 0.2474; neighbours 6 O at 2.19–2.25 Å
W ×4 at 0.5931 0.5931 0.5931; neighbours 5 O at 1.72–2.38 Å
W ×4 at 0.6568 0.1568 0.3432; neighbours 4 O at 1.74–1.79 Å
O ×4 at 0.5113 0.9887 0.0113; neighbours 1 W at 1.72 Å
O ×12 at 0.5241 0.6963 0.1898; neighbours 1 W at 1.79 Å, 1 Ce at 2.25 Å
O ×12 at 0.5373 0.1948 0.8109; neighbours 1 W at 1.81 Å, 1 Ce at 2.19 Å
O ×4 at 0.7376 0.7376 0.7376; neighbours 2 W at 1.74–2.38 Å
Volume 213.8 Å³ per formula unit, formation energy -2.527 eV/atom
Same arrangement of atoms: HfW2O8, ZrW2O8

Ce6Y2O15
Space group Cc (No. 9), 92 atoms in the conventional cell
Cell: a = 15.201 Å, b = 10.769 Å, c = 10.747 Å, β = 134.99 °
Ce ×4 at 0.4970 0.7458 0.7440; neighbours 8 O at 2.27–2.42 Å
Ce ×4 at 0.7446 0.0138 0.4815; neighbours 7 O at 2.26–2.30 Å
Ce ×4 at 0.7477 0.4989 0.0004; neighbours 8 O at 2.24–2.47 Å
Ce ×4 at 0.4984 0.0038 0.9955; neighbours 8 O at 2.29–2.47 Å
Ce ×4 at 0.0125 0.2604 0.2578; neighbours 7 O at 2.24–2.34 Å
Ce ×4 at 0.7528 0.2487 0.7509; neighbours 8 O at 2.27–2.49 Å
Y ×4 at 0.0071 0.9881 0.5203; neighbours 7 O at 2.26–2.37 Å
Y ×4 at 0.7366 0.7358 0.7443; neighbours 7 O at 2.25–2.37 Å
O ×4 at 0.6157 0.8671 0.7368; neighbours 3 Ce at 2.26–2.30 Å, 1 Y at 2.27 Å
O ×4 at 0.3742 0.6115 0.7488; neighbours 3 Ce at 2.29–2.39 Å, 1 Y at 2.33 Å
O ×4 at 0.3753 0.8614 0.2495; neighbours 3 Ce at 2.30–2.40 Å, 1 Y at 2.32 Å
O ×4 at 0.8691 0.8732 0.9741; neighbours 2 Ce at 2.30–2.42 Å, 2 Y at 2.30–2.32 Å
O ×4 at 0.6279 0.8842 0.2437; neighbours 4 Ce at 2.28–2.34 Å
O ×4 at 0.6477 0.1220 0.0157; neighbours 3 Ce at 2.28–2.47 Å, 1 Y at 2.35 Å
O ×4 at 0.6217 0.6157 0.7559; neighbours 2 Ce at 2.24–2.29 Å, 2 Y at 2.25 Å
O ×4 at 0.5986 0.3756 0.9754; neighbours 2 Ce at 2.24–2.47 Å, 2 Y at 2.30–2.37 Å
O ×4 at 0.6339 0.6356 0.2617; neighbours 3 Ce at 2.26–2.32 Å, 1 Y at 2.27 Å
O ×4 at 0.6218 0.8721 0.9906; neighbours 4 Ce at 2.29–2.38 Å
O ×4 at 0.3708 0.8798 0.4993; neighbours 3 Ce at 2.29–2.35 Å, 1 Y at 2.31 Å
O ×4 at 0.3785 0.6273 0.0287; neighbours 3 Ce at 2.27–2.49 Å, 1 Y at 2.37 Å
O ×4 at 0.3754 0.8749 0.7502; neighbours 4 Ce at 2.31–2.35 Å
O ×4 at 0.8809 0.3764 0.0015; neighbours 4 Ce at 2.29–2.41 Å
O ×4 at 0.6298 0.3719 0.5093; neighbours 3 Ce at 2.27–2.38 Å, 1 Y at 2.32 Å
Volume 311.0 Å³ per formula unit, formation energy -3.825 eV/atom

Ce9YO20
Space group P1 (No. 1), 30 atoms in the conventional cell
Cell: a = 6.579 Å, b = 7.613 Å, c = 8.552 Å, α = 102.91 °, β = 97.96 °, γ = 106.05 °
Ce ×1 at 0.8026 0.6037 0.6039; neighbours 8 O at 2.28–2.38 Å
Ce ×1 at 0.6045 0.2030 0.2038; neighbours 8 O at 2.29–2.46 Å
Ce ×1 at 0.9961 0.4962 0.9950; neighbours 8 O at 2.28–2.46 Å
Ce ×1 at 0.7988 0.0973 0.6011; neighbours 8 O at 2.29–2.37 Å
Ce ×1 at 0.1944 0.3974 0.3972; neighbours 8 O at 2.30–2.40 Å
Ce ×1 at 0.5882 0.6939 0.2044; neighbours 8 O at 2.27–2.35 Å
Ce ×1 at 0.4010 0.2993 0.8016; neighbours 8 O at 2.28–2.38 Å
Ce ×1 at 0.1996 0.9078 0.4017; neighbours 8 O at 2.29–2.45 Å
Ce ×1 at 0.3997 0.7940 0.7955; neighbours 8 O at 2.29–2.47 Å
Y ×1 at 0.0155 0.0075 0.9952; neighbours 8 O at 2.28–2.38 Å
O ×1 at 0.8471 0.3268 0.4511; neighbours 4 Ce at 2.29–2.37 Å
O ×1 at 0.6714 0.9149 0.0569; neighbours 3 Ce at 2.31–2.47 Å, 1 Y at 2.35 Å
O ×1 at 0.4508 0.5217 0.6515; neighbours 4 Ce at 2.30–2.38 Å
O ×1 at 0.9292 0.7845 0.1437; neighbours 3 Ce at 2.33–2.46 Å, 1 Y at 2.33 Å
O ×1 at 0.8514 0.8228 0.4506; neighbours 4 Ce at 2.32–2.35 Å
O ×1 at 0.7495 0.3718 0.7516; neighbours 4 Ce at 2.28–2.37 Å
O ×1 at 0.2555 0.1273 0.2523; neighbours 3 Ce at 2.30–2.33 Å, 1 Y at 2.35 Å
O ×1 at 0.6486 0.4258 0.0529; neighbours 4 Ce at 2.33–2.35 Å
O ×1 at 0.9497 0.2779 0.1499; neighbours 3 Ce at 2.30–2.33 Å, 1 Y at 2.37 Å
O ×1 at 0.4451 0.0256 0.6474; neighbours 4 Ce at 2.29–2.37 Å
O ×1 at 0.5498 0.9736 0.3509; neighbours 4 Ce at 2.31–2.35 Å
O ×1 at 0.0508 0.7214 0.8466; neighbours 3 Ce at 2.28–2.33 Å, 1 Y at 2.35 Å
O ×1 at 0.7464 0.8758 0.7467; neighbours 3 Ce at 2.29–2.31 Å, 1 Y at 2.38 Å
O ×1 at 0.2343 0.6313 0.2461; neighbours 4 Ce at 2.31–2.40 Å
O ×1 at 0.3491 0.5755 0.9517; neighbours 4 Ce at 2.32–2.35 Å
O ×1 at 0.0579 0.2268 0.8485; neighbours 1 Y at 2.28 Å, 3 Ce at 2.28–2.34 Å
O ×1 at 0.5436 0.4770 0.3511; neighbours 4 Ce at 2.27–2.38 Å
O ×1 at 0.1457 0.1758 0.5482; neighbours 4 Ce at 2.29–2.37 Å
O ×1 at 0.3703 0.0689 0.9531; neighbours 3 Ce at 2.29–2.38 Å, 1 Y at 2.35 Å
O ×1 at 0.1533 0.6747 0.5496; neighbours 4 Ce at 2.29–2.38 Å
Volume 391.9 Å³ per formula unit, formation energy -3.720 eV/atom

Ce2Y2O7
Space group Pmma (No. 51), 22 atoms in the conventional cell
Cell: a = 7.665 Å, b = 3.717 Å, c = 10.767 Å
Ce ×2 at 0.7500 0.5000 0.7453; neighbours 8 O at 2.27–2.57 Å
Ce ×2 at 0.5000 0.0000 0.0000; neighbours 8 O at 2.28–2.40 Å
Y ×2 at 0.0000 0.0000 0.5000; neighbours 6 O at 2.24–2.32 Å
Y ×2 at 0.2500 0.5000 0.7696; neighbours 6 O at 2.17–2.31 Å
O ×4 at 0.9590 0.5000 0.3737; neighbours 3 Y at 2.22–2.32 Å, 1 Ce at 2.57 Å
O ×2 at 0.2500 0.0000 0.1344; neighbours 4 Ce at 2.27–2.40 Å
O ×2 at 0.7500 0.0000 0.1259; neighbours 2 Y at 2.17 Å, 2 Ce at 2.35 Å
O ×4 at 0.0109 0.5000 0.1225; neighbours 3 Ce at 2.28–2.32 Å, 1 Y at 2.31 Å
O ×2 at 0.7500 0.0000 0.6084; neighbours 2 Y at 2.24 Å, 2 Ce at 2.37 Å
Volume 153.4 Å³ per formula unit, formation energy -3.811 eV/atom

Ce2Y2O7
Space group P-4m2 (No. 115), 11 atoms in the conventional cell
Cell: a = 3.799 Å, c = 10.746 Å
Ce ×2 at 0.5000 0.0000 0.3741; neighbours 8 O at 2.27–2.42 Å
Y ×2 at 0.5000 0.0000 0.8596; neighbours 6 O at 2.15–2.43 Å
O ×1 at 0.5000 0.5000 0.0000; neighbours 4 Y at 2.43 Å
O ×2 at 0.0000 0.0000 0.2344; neighbours 2 Y at 2.15 Å, 2 Ce at 2.42 Å
O ×2 at 0.5000 0.5000 0.2592; neighbours 2 Ce at 2.27 Å, 2 Y at 2.29 Å
O ×1 at 0.5000 0.5000 0.5000; neighbours 4 Ce at 2.33 Å
O ×1 at 0.0000 0.0000 0.5000; neighbours 4 Ce at 2.33 Å
Volume 155.1 Å³ per formula unit, formation energy -3.779 eV/atom
Same arrangement of atoms: Ce2Dy2O7


# Relaxed crystal structure (±0.7 kcal/mol per atom)

Ce3Y4O12
Space group Cm (No. 8), 38 atoms in the conventional cell
Cell: a = 27.214 Å, b = 3.709 Å, c = 5.426 Å, β = 101.47 °
Ce ×2 at 0.8568 0.0000 0.8648; neighbours 8 O at 2.26–2.62 Å
Ce ×2 at 0.7801 0.5000 0.2800; neighbours 8 O at 2.18–2.54 Å
Ce ×2 at 0.9250 0.5000 0.4236; neighbours 7 O at 2.23–2.37 Å
Y ×2 at 0.5041 0.5000 0.0613; neighbours 6 O at 2.20–2.39 Å
Y ×2 at 0.5725 0.0000 0.5701; neighbours 6 O at 2.20–2.33 Å
Y ×2 at 0.7179 0.0000 0.7233; neighbours 7 O at 2.26–2.40 Å
Y ×2 at 0.6422 0.5000 0.0826; neighbours 6 O at 2.20–2.56 Å
O ×2 at 0.7025 0.5000 0.4374; neighbours 3 Y at 2.27–2.40 Å, 1 Ce at 2.43 Å
O ×2 at 0.5851 0.5000 0.3303; neighbours 4 Y at 2.25–2.39 Å
O ×2 at 0.9266 0.0000 0.1862; neighbours 3 Ce at 2.26–2.31 Å, 1 Y at 2.34 Å
O ×2 at 0.8570 0.5000 0.1159; neighbours 4 Ce at 2.23–2.43 Å
O ×2 at 0.5012 0.0000 0.2748; neighbours 3 Y at 2.20–2.26 Å, 1 Ce at 2.37 Å
O ×2 at 0.7876 0.0000 0.0369; neighbours 3 Ce at 2.26–2.31 Å, 1 Y at 2.28 Å
O ×2 at 0.5554 0.5000 0.7959; neighbours 4 Y at 2.20–2.56 Å
O ×2 at 0.7171 0.5000 0.9603; neighbours 1 Ce at 2.18 Å, 3 Y at 2.26 Å
O ×2 at 0.6409 0.0000 0.8643; neighbours 4 Y at 2.20–2.37 Å
O ×2 at 0.7851 0.0000 0.5354; neighbours 1 Y at 2.26 Å, 3 Ce at 2.30–2.37 Å
O ×2 at 0.8597 0.5000 0.6176; neighbours 4 Ce at 2.24–2.54 Å
O ×2 at 0.9406 0.0000 0.6966; neighbours 1 Y at 2.35 Å, 3 Ce at 2.36–2.62 Å
Volume 268.3 Å³ per formula unit, formation energy -1675 kcal/mol